# Reactions of solids, 0 K (computed, from a machine-learned potential)

Ag2S + 5 Gd2S3 = 2 AgGd5S8   0.40 ± 0.6 eV
Y2O3 + 3 CrO3 = Y2Cr3O12   -2.27 ± 0.3 eV
In2S3 + 3 Dy2S3 = 2 Dy3InS6   -0.22 ± 0.5 eV
2 SrI2 + KI = KSr2I5   -0.07 ± 0.06 eV
2 CsBr + AgBr = Cs2AgBr3   -0.09 ± 0.04 eV
2 SbI3 + 3 RbI = Rb3Sb2I9   -0.36 ± 0.1 eV
Ga2O3 + 5 N2O5 = 2 GaN5O14   -1.18 ± 1.4 eV
2 ThO2 + 3 Ta2O5 = Th2Ta6O19   0.72 ± 0.4 eV
3 CsBr + 2 TlBr3 = Cs3Tl2Br9   -1.21 ± 0.1 eV
3 TiO2 + 4 BaO = Ba4Ti3O10   -5.35 ± 0.3 eV


LiF + 2 CsF ⟶ Cs2LiF3   6 ± 1 kcal/mol
LaI3 + BaI2 ⟶ BaLaI5   5 ± 1.2 kcal/mol
Ag2O + 8 H2O ⟶ Ag2H16O9   29 ± 20 kcal/mol
Na2O + K2O ⟶ 2 KNaO   0 ± 2 kcal/mol
2 Al2O3 + B2O3 ⟶ Al4B2O9   -9 ± 6 kcal/mol
5 SiO2 + 3 BaO ⟶ Ba3Si5O13   -117 ± 8 kcal/mol
3 Nb2O5 + Nd2O3 ⟶ 2 NdNb3O9   -55 ± 10 kcal/mol
WO3 + 2 SrO ⟶ Sr2WO5   -60 ± 3 kcal/mol
2 WO3 + La2O3 ⟶ La2W2O9   -63 ± 5 kcal/mol
5 Si3N4 + 2 Ca3N2 ⟶ 3 Ca2Si5N8   -206 ± 30 kcal/mol